Relaxed crystal structures (calculated, from a machine-learned potential, ±0.05 eV/atom)

### Tb2Mn3Si5
Space group P4/mnc (No. 128), 40 atoms in the conventional cell
Cell: a = 10.570 Å, c = 5.438 Å
Tb ×8 at 0.0740 0.2379 0.0000
Mn ×8 at 0.8796 0.1424 0.5000
Mn ×4 at 0.5000 0.0000 0.7500
Si ×4 at 0.0000 0.0000 0.7525
Si ×8 at 0.6757 0.8243 0.2500
Si ×8 at 0.4768 0.8164 0.0000
Volume 151.9 Å³ per formula unit, formation energy -0.614 eV/atom
Same arrangement of atoms: Gd2Re3Si5, Ce2Re3Si5, Sm2Re3Si5, U2Mn3Si5

---

### TbMn2Si2
Space group I4/mmm (No. 139), 10 atoms in the conventional cell
Cell: a = 3.900 Å, c = 10.422 Å
Tb ×2 at 0.5000 0.5000 0.5000
Mn ×4 at 0.5000 0.0000 0.7500
Si ×4 at 0.0000 0.0000 0.6170
Volume 79.3 Å³ per formula unit, formation energy -0.656 eV/atom
Same arrangement of atoms: PuMn2Si2, NpPd2Si2, NpRh2Ge2, CaFe2Si2

* * *

TbMnO3 polymorphs (±7 meV/atom)

1) Pnma, 56.8 Å³ per formula unit, energy above the lowest 0 meV/atom; a = 5.841 Å, b = 7.377 Å, c = 5.272 Å
   Tb (0.083, 0.250, 0.018): 9 O at 2.26–3.20 Å
   Mn (0.000, 0.000, 0.500): 6 O at 1.92–2.22 Å
   O (0.463, 0.250, 0.890): 2 Mn at 1.95 Å, 3 Tb at 2.26–3.20 Å
   O (0.327, 0.053, 0.299): 2 Mn at 1.92–2.22 Å, 3 Tb at 2.30–2.57 Å

2) Pnma, 64.3 Å³ per formula unit, energy above the lowest 387 meV/atom; a = 5.915 Å, b = 12.859 Å, c = 3.380 Å
   Tb (0.230, 0.750, 0.751): 6 O at 2.23–2.26 Å
   Mn (0.000, 0.500, 0.500): 4 O at 1.94–2.01 Å
   O (0.479, 0.750, 0.246): 4 Tb at 2.23–2.26 Å
   O (0.221, 0.575, 0.814): 2 Mn at 1.94–2.01 Å, 1 Tb at 2.26 Å